Crystal structures (computed, ±0.05 eV per atom)

Li2AuTl
Space group Fm-3m (No. 225), 16 atoms in the conventional cell
Cell: a = 6.355 Å
Li ×8 at 0.2500 0.2500 0.2500; neighbours 4 Tl at 2.75 Å, 4 Au at 2.75 Å, 6 Li at 3.18 Å
Tl ×4 at 0.5000 0.5000 0.5000; neighbours 8 Li at 2.75 Å, 6 Au at 3.18 Å
Au ×4 at 0.0000 0.5000 0.5000; neighbours 8 Li at 2.75 Å, 6 Tl at 3.18 Å
Volume 64.2 Å³ per formula unit, formation energy -1.41 eV per formula unit

LiTmAu2
Space group Fm-3m (No. 225), 16 atoms in the conventional cell
Cell: a = 6.713 Å
Li ×4 at 0.5000 0.5000 0.5000; neighbours 8 Au at 2.91 Å, 6 Tm at 3.36 Å
Tm ×4 at 0.5000 0.5000 0.0000; neighbours 8 Au at 2.91 Å, 6 Li at 3.36 Å, 12 Tm at 4.75 Å
Au ×8 at 0.7500 0.7500 0.7500; neighbours 4 Li at 2.91 Å, 4 Tm at 2.91 Å, 6 Au at 3.36 Å
Volume 75.6 Å³ per formula unit, formation energy -2.55 eV per formula unit


Crystal structure (±0.05 eV/atom)

### LiTm2Au
Space group Fm-3m (No. 225), 16 atoms in the conventional cell
Cell: a = 7.036 Å
Li ×4 at 0.5000 0.0000 0.0000; neighbours 8 Tm at 3.05 Å
Tm ×8 at 0.2500 0.2500 0.7500; neighbours 4 Au at 3.05 Å, 4 Li at 3.05 Å, 6 Tm at 3.52 Å
Au ×4 at 0.5000 0.0000 0.5000; neighbours 8 Tm at 3.05 Å
Volume 87.1 Å³ per formula unit, formation energy -0.415 eV/atom
Same arrangement of atoms: Yb2HgBi, Sc2CuGa, Ac2CdSn, Tb2IrZn